Crystal structure (computed, ±3 kJ/mol per atom)

CrOF
Space group P2_1/m (No. 11), 24 atoms in the conventional cell
Cell: a = 7.556 Å, b = 2.977 Å, c = 12.692 Å, β = 96.25 °
Cr ×2 at 0.2701 0.2500 0.8404; neighbours 2 O at 1.88–1.95 Å, 4 F at 1.91–2.00 Å
Cr ×2 at 0.3354 0.7500 0.4694; neighbours 3 F at 1.94–2.01 Å, 3 O at 1.94–1.97 Å
Cr ×2 at 0.3813 0.2500 0.2595; neighbours 4 O at 1.88–2.04 Å, 2 F at 2.08 Å
Cr ×2 at 0.8383 0.2500 0.9591; neighbours 5 O at 1.91–2.02 Å, 1 F at 2.15 Å
O ×2 at 0.4717 0.2500 0.4166; neighbours 4 Cr at 1.94–2.04 Å
O ×2 at 0.0867 0.2500 0.9375; neighbours 4 Cr at 1.93–2.02 Å
O ×2 at 0.5233 0.7500 0.2303; neighbours 3 Cr at 1.88 Å
O ×2 at 0.7551 0.7500 0.8735; neighbours 3 Cr at 1.88–1.91 Å
F ×2 at 0.3654 0.7500 0.9354; neighbours 3 Cr at 2.00–2.15 Å
F ×2 at 0.1701 0.7500 0.7603; neighbours 2 Cr at 1.91 Å
F ×2 at 0.1994 0.2500 0.5155; neighbours 2 Cr at 1.94 Å
F ×2 at 0.2263 0.7500 0.3174; neighbours 3 Cr at 2.01–2.08 Å
Volume 35.5 Å³ per formula unit, formation energy -730 kJ/mol